## Relaxed crystal structures (computed, ±1.2 kcal/mol per atom)

### PrMnNi4
Space group P-6m2 (No. 187), 6 atoms in the conventional cell
Cell: a = 5.052 Å, c = 3.966 Å
Pr ×1 at 0.6667 0.3333 0.5000
Mn ×1 at 0.0000 0.0000 0.5000
Ni ×1 at 0.3333 0.6667 0.5000
Ni ×3 at 0.1701 0.3401 0.0000
Volume 87.7 Å³ per formula unit, formation energy −36 kcal/mol
Same arrangement of atoms: PrFeNi4, ThFe4Co, NdFeNi4, ThMnCo4

### MnNiSb
Space group F-43m (No. 216), 12 atoms in the conventional cell
Cell: a = 5.894 Å
Mn ×4 at 0.0000 0.0000 0.0000
Ni ×4 at 0.7500 0.2500 0.7500
Sb ×4 at 0.5000 0.5000 0.5000
Volume 51.2 Å³ per formula unit, formation energy −25 kcal/mol
Same arrangement of atoms: BeAlB, TaPtTl, LiInGe, NiBBi

### MnNi2Sb
Space group Fm-3m (No. 225), 16 atoms in the conventional cell
Cell: a = 6.041 Å
Mn ×4 at 0.0000 0.5000 0.5000
Ni ×8 at 0.2500 0.7500 0.7500
Sb ×4 at 0.0000 0.0000 0.5000
Volume 55.1 Å³ per formula unit, formation energy −24 kcal/mol
Same arrangement of atoms: LiPd2Te, TcPdAl2, Gd2IrAg, TiOs2Si

### Mn2NiSb
Space group F-43m (No. 216), 16 atoms in the conventional cell
Cell: a = 6.105 Å
Mn ×4 at 0.7500 0.2500 0.2500
Mn ×4 at 0.0000 0.5000 0.5000
Ni ×4 at 0.5000 0.5000 0.5000
Sb ×4 at 0.2500 0.7500 0.7500
Volume 56.9 Å³ per formula unit, formation energy −5 kcal/mol
Same arrangement of atoms: ScVTc2, Nb2MoTc, Li2AuTl, Li2IrIn

### MnNi2Sb
Space group F-43m (No. 216), 16 atoms in the conventional cell
Cell: a = 6.025 Å
Mn ×4 at 0.0000 0.0000 0.0000
Ni ×4 at 0.2500 0.2500 0.2500
Ni ×4 at 0.0000 0.0000 0.5000
Sb ×4 at 0.7500 0.7500 0.7500
Volume 54.7 Å³ per formula unit, formation energy −8 kcal/mol
Same arrangement of atoms: Os2CdP, Li2MgAg, W2FePb, Na2HgTl

### MnNiSb2
Space group P-3m1 (No. 164), 4 atoms in the conventional cell
Cell: a = 4.026 Å, c = 5.388 Å
Mn ×1 at 0.0000 0.0000 0.5000
Ni ×1 at 0.0000 0.0000 0.0000
Sb ×2 at 0.3333 0.6667 0.2235
Volume 75.6 Å³ per formula unit, formation energy −21 kcal/mol
Same arrangement of atoms: PdAuSn2, FeCoTe2, CoNiAs2